## Mixtures of solids and their lowest-energy products at 0 K (computed, machine-learned potential)

Ce2S3 + WS2: no products of lower energy found
WS2 + SiS2: no products of lower energy found
UF6 + TbF3: no products of lower energy found
Nd2Te3 + CaTe: no products of lower energy found

---

16 CeS2 + 9 Co ⟶ 8 Ce2S3 + Co9S8
Formation energies (kJ/mol): CeS2 -612.77; Co 0.00; Ce2S3 -1189.03; Co9S8 -854.80.
ΔE = 8×(-1189.03) + 1×(-854.80) − 16×(-612.77) − 9×(0.00) ≈ -563 ± 130 kJ/mol

3 PtS + 3 Cr ⟶ CrPt3 + Cr2S3
Formation energies (kJ/mol): PtS -79.1; Cr 0.0; CrPt3 -103.6; Cr2S3 -442.8.
ΔE = 1×(-103.6) + 1×(-442.8) − 3×(-79.1) − 3×(0.0) ≈ -309 ± 30 kJ/mol

---

## MgCeS3 polymorphs (±3 kJ/mol)

1) R-3, 115.0 Å³ per formula unit, relative energy 0.0 kJ/mol; a = 6.753 Å, c = 17.470 Å
   Ce (0.333, 0.667, 0.018): 6 S at 2.68–2.73 Å
   Mg (0.000, 0.000, 0.149): 6 S at 2.57–2.68 Å
   S (0.308, 0.009, 0.248): 2 Mg at 2.57–2.68 Å, 2 Ce at 2.68–2.73 Å

2) C2/m, 120.8 Å³ per formula unit, relative energy 109.1 kJ/mol; a = 7.635 Å, b = 10.800 Å, c = 6.759 Å, β = 119.9 °
   Ce (0.697, 0.500, 0.761): 6 S at 2.58–3.15 Å
   Mg (0.000, 0.326, 0.500): 6 S at 2.52–2.74 Å
   S (0.910, 0.153, 0.683): 2 Mg at 2.52–2.74 Å, 2 Ce at 2.58–3.15 Å
   S (0.941, 0.500, 0.216): 2 Mg at 2.56 Å, 2 Ce at 2.68 Å

---

## Mixtures of solids and their lowest-energy products at 0 K

2 CeS2 + 2 HfS2 -> HfS3 + Ce2HfS5   -36 ± 30 kJ/mol
GaF3 + BF3: no products of lower energy found
BiBr3 + 3 Na -> Bi + 3 NaBr   -805 ± 13 kJ/mol
PtF4 + XeF2: no products of lower energy found

---

## Median bond lengths in relaxed crystals

bond,neighbours,"average length, median (Å)","average length, middle 80% (Å)",crystals,example
Ce–S,6,2.84,2.73–2.87,24,CsCeS2
Ce–S,7,2.94,2.85–2.99,7,Ce2S3
Ce–S,8,2.97,2.92–3.02,66,MgCe2S4
Ce–S,9,3.04,2.94–3.07,7,Ce6Si4S17

---

## Ce2Sb2Se5 polymorphs (±1.4 kcal/mol)

A) Pmc2_1, 246.3 Å³ per formula unit, relative energy 0.0 kcal/mol
   Ce: 7 to 8 Se at 2.94–3.37 Å
   Sb: 1 to 5 Se at 2.59–3.08 Å
   Se: 0 to 4 Sb at 2.59–3.08 Å, 1 to 4 Ce at 2.94–3.37 Å
B) P2_1/c, 255.0 Å³ per formula unit, relative energy 10.5 kcal/mol
   Ce: 6 to 7 Se at 2.81–3.19 Å
   Sb: 2 to 5 Se at 2.54–2.97 Å
   Se: 2 to 3 Ce at 2.81–3.19 Å, 0 to 2 Sb at 2.54–2.97 Å